## Relaxed crystal structures (calculated, ±0.7 kcal/mol per atom)

Cu3PbTeO7
Space group Pnma (No. 62), 48 atoms in the conventional cell
Cell: a = 10.447 Å, b = 6.329 Å, c = 8.760 Å
Cu ×8 at 0.8884 0.5087 0.3751
Cu ×4 at 0.7486 0.7500 0.0924
Te ×4 at 0.8848 0.7500 0.7011
Pb ×4 at 0.6079 0.7500 0.4520
O ×4 at 0.7650 0.7500 0.8602
O ×4 at 0.7945 0.7500 0.2990
O ×4 at 0.0179 0.7500 0.5443
O ×8 at 0.7089 0.4531 0.0752
O ×8 at 0.0145 0.4718 0.2108
Volume 144.8 Å³ per formula unit, formation energy −282 kcal/mol

---

CuPdO2
Space group Pmmm (No. 47), 4 atoms in the conventional cell
Cell: a = 2.931 Å, b = 3.003 Å, c = 5.224 Å
Cu ×1 at 0.5000 0.0000 0.5000
Pd ×1 at 0.0000 0.5000 0.0000
O ×2 at 0.0000 0.0000 0.7414
Volume 46.0 Å³ per formula unit, formation energy −63 kcal/mol

---

CuPr2O4
Space group I4/mmm (No. 139), 14 atoms in the conventional cell
Cell: a = 3.938 Å, c = 12.051 Å
Pr ×4 at 0.5000 0.5000 0.1469
Cu ×2 at 0.0000 0.0000 0.0000
O ×4 at 0.0000 0.5000 0.2500
O ×4 at 0.5000 0.0000 0.5000
Volume 93.4 Å³ per formula unit, formation energy −476 kcal/mol

---

Cu2Pr2O5
Space group Pbam (No. 55), 18 atoms in the conventional cell
Cell: a = 5.564 Å, b = 10.091 Å, c = 3.803 Å
Pr ×4 at 0.8356 0.6442 0.0000
Cu ×4 at 0.8058 0.9006 0.5000
O ×4 at 0.7780 0.8983 0.0000
O ×4 at 0.0948 0.7964 0.5000
O ×2 at 0.5000 0.0000 0.5000
Volume 106.8 Å³ per formula unit, formation energy −501 kcal/mol